Relaxed crystal structures (calculated, machine-learned potential, ±0.05 eV per atom)

### Zn3Mo2O7
Space group Cmc2_1 (No. 36), 48 atoms in the conventional cell
Cell: a = 18.748 Å, b = 5.240 Å, c = 5.221 Å
Zn ×4 at 0.0000 0.7348 0.7344; neighbours 4 O at 2.00–2.05 Å
Zn ×8 at 0.7964 0.7826 0.7842; neighbours 4 O at 1.97–2.01 Å
Mo ×8 at 0.6031 0.7520 0.7567; neighbours 6 O at 1.97–2.09 Å
O ×8 at 0.7948 0.1413 0.6607; neighbours 3 Zn at 1.97–2.01 Å, 1 Mo at 2.06 Å
O ×8 at 0.8677 0.4153 0.0806; neighbours 2 Mo at 1.97–2.05 Å, 1 Zn at 2.00 Å
O ×8 at 0.9243 0.9180 0.9332; neighbours 2 Mo at 1.98–2.04 Å, 1 Zn at 2.00 Å
O ×4 at 0.0000 0.3680 0.8549; neighbours 2 Zn at 2.02–2.05 Å, 2 Mo at 2.09 Å
Volume 128.2 Å³ per formula unit, formation energy -21.30 eV per formula unit

### CaMg6Bi
Space group Amm2 (No. 38), 16 atoms in the conventional cell
Cell: a = 5.179 Å, b = 6.682 Å, c = 11.682 Å
Ca ×2 at 0.5000 0.5000 0.3216; neighbours 2 Bi at 3.22 Å, 10 Mg at 3.34–3.39 Å
Mg ×4 at 0.5000 0.2328 0.0746; neighbours 7 Mg at 3.11–3.48 Å, 2 Bi at 3.29 Å, 2 Ca at 3.34–3.39 Å
Mg ×2 at 0.5000 0.0000 0.3414; neighbours 10 Mg at 3.20–3.48 Å, 2 Ca at 3.35 Å
Mg ×4 at 0.0000 0.7598 0.4254; neighbours 8 Mg at 3.13–3.47 Å, 2 Bi at 3.15–3.58 Å, 2 Ca at 3.35 Å
Mg ×2 at 0.0000 0.0000 0.1803; neighbours 10 Mg at 3.20–3.45 Å, 2 Bi at 3.35 Å
Bi ×2 at 0.0000 0.5000 0.1572; neighbours 10 Mg at 3.15–3.58 Å, 2 Ca at 3.22 Å
Volume 202.1 Å³ per formula unit, formation energy -0.71 eV per formula unit

### Rb2PrO3
Space group Cmc2_1 (No. 36), 24 atoms in the conventional cell
Cell: a = 11.058 Å, b = 7.173 Å, c = 6.346 Å
Rb ×8 at 0.1650 0.3596 0.7242; neighbours 6 O at 2.81–3.14 Å
Pr ×4 at 0.0000 0.9035 0.7621; neighbours 5 O at 2.00–2.23 Å
O ×8 at 0.3739 0.5253 0.9994; neighbours 2 Pr at 2.23 Å, 4 Rb at 2.84–3.14 Å
O ×4 at 0.0000 0.3647 0.3508; neighbours 1 Pr at 2.00 Å, 4 Rb at 2.81–2.99 Å
Volume 125.8 Å³ per formula unit, formation energy -14.03 eV per formula unit

### ZrTi3
Space group P6_3/mmc (No. 194), 8 atoms in the conventional cell
Cell: a = 6.051 Å, c = 4.773 Å
Zr ×2 at 0.6667 0.3333 0.2500; neighbours 12 Ti at 2.99–3.03 Å, 6 Zr at 4.23 Å
Ti ×6 at 0.3232 0.1616 0.7500; neighbours 8 Ti at 2.93–3.12 Å, 4 Zr at 2.99–3.03 Å
Volume 75.7 Å³ per formula unit, formation energy 0.11 eV per formula unit

### Cs2NaAs7
Space group P2_1/c (No. 14), 40 atoms in the conventional cell
Cell: a = 11.666 Å, b = 10.756 Å, c = 10.176 Å, β = 90.13 °
Cs ×4 at 0.5104 0.2985 0.5408; neighbours 11 As at 3.58–4.47 Å, 7 Cs at 4.42–5.41 Å
Cs ×4 at 0.7619 0.0002 0.6491; neighbours 11 As at 3.73–4.36 Å, 3 Na at 4.16–5.05 Å, 4 Cs at 4.48–5.41 Å
Na ×4 at 0.0358 0.1942 0.9423; neighbours 6 As at 2.97–3.42 Å, 3 Cs at 4.16–5.05 Å
As ×4 at 0.5916 0.4989 0.8244; neighbours 2 As at 2.36–2.42 Å, 6 Cs at 3.70–4.47 Å
As ×4 at 0.7087 0.6524 0.7150; neighbours 3 As at 2.41–2.43 Å, 1 Na at 3.42 Å, 3 Cs at 3.68–3.90 Å
As ×4 at 0.7190 0.3287 0.8161; neighbours 3 As at 2.36–2.52 Å, 4 Cs at 3.61–3.95 Å
As ×4 at 0.7551 0.9573 0.0131; neighbours 2 As at 2.35–2.43 Å, 1 Na at 2.97 Å, 3 Cs at 3.58–3.89 Å
As ×4 at 0.8289 0.3586 0.6052; neighbours 3 As at 2.35–2.52 Å, 1 Na at 2.99 Å, 2 Cs at 3.83–3.96 Å
As ×4 at 0.9157 0.4221 0.8171; neighbours 3 As at 2.36–2.51 Å, 1 Na at 3.10 Å, 2 Cs at 3.87–3.92 Å
As ×4 at 0.1127 0.1385 0.6659; neighbours 2 As at 2.36–2.41 Å, 2 Na at 3.01–3.03 Å, 2 Cs at 3.83–4.36 Å
Volume 319.2 Å³ per formula unit, formation energy -4.17 eV per formula unit

### ScOsGe2
Space group Pbam (No. 55), 48 atoms in the conventional cell
Cell: a = 9.248 Å, b = 10.301 Å, c = 8.154 Å
Sc ×8 at 0.3226 0.9494 0.7455; neighbours 8 Ge at 2.70–3.00 Å, 4 Os at 3.03–3.10 Å, 5 Sc at 3.41–4.15 Å
Sc ×4 at 0.3367 0.6762 0.5000; neighbours 7 Ge at 2.83–2.94 Å, 6 Os at 3.10–3.21 Å, 4 Sc at 3.41–3.46 Å
Ge ×8 at 0.3380 0.6799 0.8474; neighbours 1 Ge at 2.49 Å, 3 Os at 2.52–2.59 Å, 3 Sc at 2.83–2.92 Å
Ge ×4 at 0.0360 0.6168 0.0000; neighbours 2 Os at 2.43 Å, 1 Ge at 2.50 Å, 4 Sc at 2.94–3.00 Å
Ge ×4 at 0.0360 0.6149 0.5000; neighbours 2 Os at 2.42 Å, 1 Ge at 2.46 Å, 6 Sc at 2.83–2.94 Å
Ge ×4 at 0.1327 0.9032 0.0000; neighbours 4 Os at 2.61–2.71 Å, 2 Sc at 2.76 Å
Ge ×4 at 0.1358 0.8979 0.5000; neighbours 4 Os at 2.59–2.67 Å, 5 Sc at 2.70–2.94 Å
Os ×8 at 0.0870 0.7355 0.7485; neighbours 6 Ge at 2.42–2.71 Å, 1 Os at 2.84 Å, 5 Sc at 3.06–3.21 Å
Os ×4 at 0.0000 0.0000 0.7458; neighbours 6 Ge at 2.52–2.61 Å, 2 Os at 2.84 Å, 4 Sc at 3.03–3.10 Å
Volume 64.7 Å³ per formula unit, formation energy -2.22 eV per formula unit


Relaxed crystal structures (±0.05 eV/atom)

### Nb3Cu
Space group Fm-3m (No. 225), 16 atoms in the conventional cell
Cell: a = 6.416 Å
Nb ×8 at 0.2500 0.7500 0.2500
Nb ×4 at 0.0000 0.0000 0.0000
Cu ×4 at 0.5000 0.0000 0.0000
Volume 66.0 Å³ per formula unit, formation energy 0.174 eV/atom

### LiFeF3
Space group P-1 (No. 2), 30 atoms in the conventional cell
Cell: a = 6.881 Å, b = 6.955 Å, c = 7.761 Å, α = 84.78 °, β = 76.85 °, γ = 89.87 °
Li ×2 at 0.7298 0.5603 0.0982
Li ×2 at 0.4036 0.7683 0.3412
Li ×2 at 0.9273 0.7607 0.3439
Fe ×2 at 0.2398 0.9541 0.0382
Fe ×2 at 0.4362 0.2631 0.2613
Fe ×2 at 0.9281 0.2556 0.2694
F ×2 at 0.2262 0.2476 0.0836
F ×2 at 0.7337 0.3030 0.0745
F ×2 at 0.5075 0.9969 0.1709
F ×2 at 0.4766 0.5438 0.2430
F ×2 at 0.1790 0.8331 0.2819
F ×2 at 0.9025 0.5368 0.2487
F ×2 at 0.9032 0.9927 0.1741
F ×2 at 0.1491 0.2376 0.4164
F ×2 at 0.6366 0.2140 0.4218
Volume 60.0 Å³ per formula unit, formation energy -2.673 eV/atom

### Ag2MgCr2O8
Space group Amm2 (No. 38), 26 atoms in the conventional cell
Cell: a = 6.381 Å, b = 6.245 Å, c = 9.105 Å
Mg ×2 at 0.0000 0.0000 0.6557
Cr ×2 at 0.0000 0.0000 0.3617
Cr ×2 at 0.5000 0.0000 0.6412
Ag ×4 at 0.7426 0.0000 0.0012
O ×4 at 0.0000 0.7904 0.4819
O ×4 at 0.5000 0.7903 0.5361
O ×4 at 0.2772 0.0000 0.7432
O ×4 at 0.7944 0.0000 0.2584
Volume 181.4 Å³ per formula unit, formation energy -1.491 eV/atom

### BaH2C2O4
Space group P2_12_12_1 (No. 19), 36 atoms in the conventional cell
Cell: a = 6.731 Å, b = 7.622 Å, c = 8.838 Å
Ba ×4 at 0.5741 0.7137 0.1628
H ×4 at 0.7534 0.7066 0.5161
H ×4 at 0.5102 0.0406 0.7934
C ×4 at 0.9322 0.3847 0.2946
C ×4 at 0.7438 0.8511 0.5147
O ×4 at 0.0247 0.2629 0.3593
O ×4 at 0.8491 0.9327 0.6077
O ×4 at 0.8708 0.0823 0.9179
O ×4 at 0.7562 0.4299 0.3250
Volume 113.4 Å³ per formula unit, formation energy -1.651 eV/atom